Relaxed crystal structures (computed, ±0.05 eV/atom)

### KSrGdWO6
Space group P4_2 (No. 77), 40 atoms in the conventional cell
Cell: a = 8.290 Å, c = 8.208 Å
K ×2 at 0.0000 0.0000 0.5027
K ×2 at 0.5000 0.5000 0.5005
Sr ×2 at 0.5000 0.0000 0.9666
Sr ×2 at 0.0000 0.5000 0.0005
Gd ×4 at 0.7526 0.2524 0.7465
W ×4 at 0.2514 0.7513 0.2493
O ×4 at 0.0187 0.7394 0.2189
O ×4 at 0.9776 0.7497 0.7888
O ×4 at 0.2431 0.5188 0.2196
O ×4 at 0.2457 0.4779 0.7892
O ×4 at 0.2829 0.7830 0.0227
O ×4 at 0.7135 0.7861 0.9796
Volume 141.0 Å³ per formula unit, formation energy -2.935 eV/atom

### H3SbSO6
Space group P2_1/c (No. 14), 44 atoms in the conventional cell
Cell: a = 6.008 Å, b = 13.090 Å, c = 6.764 Å, β = 118.79 °
Sb ×4 at 0.5560 0.3858 0.9010
H ×4 at 0.7155 0.5754 0.8656
H ×4 at 0.8024 0.4750 0.6684
H ×4 at 0.7497 0.3631 0.5728
S ×4 at 0.8996 0.8386 0.0721
O ×4 at 0.7944 0.9130 0.8714
O ×4 at 0.7147 0.7572 0.0144
O ×4 at 0.9298 0.8994 0.2671
O ×4 at 0.1466 0.8045 0.1081
O ×4 at 0.6127 0.5398 0.9211
O ×4 at 0.6980 0.4146 0.6472
Volume 116.5 Å³ per formula unit, formation energy -1.358 eV/atom

### Li6Fe3TiP6O24
Space group P1 (No. 1), 40 atoms in the conventional cell
Cell: a = 8.296 Å, b = 8.318 Å, c = 8.859 Å, α = 90.26 °, β = 117.71 °, γ = 119.78 °
Li ×1 at 0.6075 0.9243 0.8597
Li ×1 at 0.2076 0.2726 0.8636
Li ×1 at 0.8221 0.5712 0.6569
Li ×1 at 0.8279 0.7266 0.1396
Li ×1 at 0.0771 0.3379 0.1499
Li ×1 at 0.4290 0.0818 0.1466
Ti ×1 at 0.3072 0.1490 0.4463
Fe ×1 at 0.7194 0.8578 0.5652
Fe ×1 at 0.3161 0.6581 0.9588
Fe ×1 at 0.7164 0.3526 0.0544
P ×1 at 0.2239 0.9599 0.7575
P ×1 at 0.5153 0.5443 0.7589
P ×1 at 0.8133 0.2548 0.7557
P ×1 at 0.2364 0.7598 0.2596
P ×1 at 0.5111 0.4603 0.2565
P ×1 at 0.8042 0.0345 0.2509
O ×1 at 0.6540 0.8458 0.0891
O ×1 at 0.2977 0.8061 0.1167
O ×1 at 0.9902 0.8481 0.7159
O ×1 at 0.3189 0.4645 0.1028
O ×1 at 0.3171 0.8359 0.8067
O ×1 at 0.2275 0.0130 0.5913
O ×1 at 0.6174 0.7450 0.7335
O ×1 at 0.3450 0.5057 0.8048
O ×1 at 0.9890 0.4715 0.8047
O ×1 at 0.4419 0.8251 0.4389
O ×1 at 0.1540 0.8880 0.2738
O ×1 at 0.6161 0.5983 0.4354
O ×1 at 0.3996 0.3845 0.5852
O ×1 at 0.8900 0.1314 0.7253
O ×1 at 0.6044 0.2140 0.5862
O ×1 at 0.0586 0.5466 0.2047
O ×1 at 0.6796 0.5032 0.2106
O ×1 at 0.4000 0.2516 0.2713
O ×1 at 0.8201 0.9804 0.4159
O ×1 at 0.7215 0.1651 0.2052
O ×1 at 0.7023 0.5383 0.9080
O ×1 at 0.0350 0.1370 0.2757
O ×1 at 0.7729 0.2072 0.9071
O ×1 at 0.3637 0.1483 0.9110
Volume 447.1 Å³ per formula unit, formation energy -2.521 eV/atom

Relaxed crystal structures (±0.03 eV/atom)

Li3Ni5O10
Space group P1 (No. 1), 18 atoms in the conventional cell
Cell: a = 4.944 Å, b = 5.744 Å, c = 6.380 Å, α = 104.78 °, β = 96.92 °, γ = 106.89 °
Li ×1 at 0.6023 0.7016 0.2040; neighbours 6 O at 2.02–2.16 Å
Li ×1 at 0.3949 0.3020 0.8042; neighbours 6 O at 1.99–2.18 Å
Li ×1 at 0.8013 0.1039 0.5949; neighbours 6 O at 2.02–2.21 Å
Ni ×1 at 0.9997 0.9944 0.0042; neighbours 6 O at 1.87–2.07 Å
Ni ×1 at 0.1996 0.4067 0.3925; neighbours 6 O at 1.98–2.08 Å
Ni ×1 at 0.5986 0.1964 0.1969; neighbours 6 O at 1.86–1.90 Å
Ni ×1 at 0.3988 0.8002 0.8003; neighbours 6 O at 1.85–1.90 Å
Ni ×1 at 0.8032 0.6008 0.6025; neighbours 6 O at 1.85–1.91 Å
O ×1 at 0.0970 0.9256 0.7250; neighbours 3 Ni at 1.88–1.90 Å, 2 Li at 2.12–2.21 Å
O ×1 at 0.1023 0.4795 0.6912; neighbours 3 Ni at 1.89–1.99 Å, 2 Li at 2.12–2.15 Å
O ×1 at 0.6880 0.6719 0.8813; neighbours 3 Ni at 1.87–1.93 Å, 2 Li at 2.09–2.13 Å
O ×1 at 0.5248 0.7437 0.5274; neighbours 3 Ni at 1.87–2.02 Å, 2 Li at 2.02–2.11 Å
O ×1 at 0.6697 0.1251 0.9088; neighbours 3 Ni at 1.85–2.07 Å, 2 Li at 2.06–2.16 Å
O ×1 at 0.5318 0.2764 0.4889; neighbours 3 Ni at 1.85–2.08 Å, 2 Li at 2.03–2.18 Å
O ×1 at 0.3296 0.8664 0.0846; neighbours 3 Ni at 1.85–2.04 Å, 1 Li at 2.04 Å
O ×1 at 0.8675 0.5296 0.3164; neighbours 3 Ni at 1.85–2.02 Å, 1 Li at 2.02 Å
O ×1 at 0.3070 0.3125 0.1020; neighbours 3 Ni at 1.86–1.98 Å, 2 Li at 1.99–2.16 Å
O ×1 at 0.8840 0.0633 0.2748; neighbours 3 Ni at 1.86–2.02 Å, 2 Li at 2.04–2.10 Å
Volume 163.9 Å³ per formula unit, formation energy -1.323 eV/atom

---

SrNiP2O8
Space group P-1 (No. 2), 24 atoms in the conventional cell
Cell: a = 5.413 Å, b = 6.675 Å, c = 8.813 Å, α = 110.04 °, β = 99.46 °, γ = 99.35 °
Sr ×2 at 0.2842 0.7551 0.0429; neighbours 9 O at 2.37–3.01 Å
Ni ×2 at 0.6523 0.8553 0.5623; neighbours 6 O at 1.81–2.15 Å
P ×2 at 0.3729 0.4558 0.2529; neighbours 4 O at 1.50–1.60 Å
P ×2 at 0.8650 0.0336 0.3090; neighbours 4 O at 1.49–1.59 Å
O ×2 at 0.8763 0.5602 0.8601; neighbours 1 P at 1.50 Å, 2 Sr at 2.37–2.61 Å
O ×2 at 0.5965 0.5147 0.1829; neighbours 1 P at 1.50 Å, 2 Sr at 2.44–2.92 Å
O ×2 at 0.6245 0.7792 0.7381; neighbours 1 P at 1.60 Å, 1 Ni at 1.81 Å, 1 Sr at 2.95 Å
O ×2 at 0.9234 0.1004 0.6980; neighbours 1 P at 1.56 Å, 1 Ni at 1.89 Å, 1 Sr at 2.66 Å
O ×2 at 0.9464 0.7476 0.5562; neighbours 1 P at 1.59 Å, 1 Ni at 1.85 Å
O ×2 at 0.2535 0.9753 0.8586; neighbours 1 P at 1.49 Å, 2 Sr at 2.54–2.65 Å
O ×2 at 0.3867 0.6224 0.4287; neighbours 1 P at 1.55 Å, 1 Ni at 1.83 Å
O ×2 at 0.6386 0.9640 0.3851; neighbours 1 P at 1.57 Å, 2 Ni at 1.93–2.15 Å, 1 Sr at 3.01 Å
Volume 143.4 Å³ per formula unit, formation energy -2.230 eV/atom